# Crystal structures (computed, from a machine-learned potential, ±0.7 kcal/mol per atom)

### Mg2BiPO6
Space group Cmcm (No. 63), 40 atoms in the conventional cell
Cell: a = 7.774 Å, b = 11.882 Å, c = 5.253 Å
Mg ×8 at 0.3051 0.5970 0.2500
Bi ×4 at 0.0000 0.5964 0.7500
P ×4 at 0.0000 0.8022 0.2500
O ×8 at 0.8297 0.5000 0.5000
O ×8 at 0.0000 0.1231 0.9921
O ×8 at 0.1622 0.7311 0.2500
Volume 121.3 Å³ per formula unit, formation energy −594 kcal/mol

---

### Li3Cr4P6O24
Space group P1 (No. 1), 37 atoms in the conventional cell
Cell: a = 8.309 Å, b = 8.329 Å, c = 8.379 Å, α = 60.38 °, β = 60.73 °, γ = 60.68 °
Li ×1 at 0.0316 0.9998 0.4690
Li ×1 at 0.6422 0.8493 0.7465
Li ×1 at 0.5041 0.4678 0.0247
Cr ×1 at 0.8589 0.8602 0.3629
Cr ×1 at 0.6494 0.6366 0.1408
Cr ×1 at 0.3539 0.3640 0.8630
Cr ×1 at 0.1379 0.1434 0.6361
P ×1 at 0.9603 0.5371 0.7522
P ×1 at 0.2526 0.9644 0.0385
P ×1 at 0.5307 0.2562 0.4611
P ×1 at 0.4607 0.7520 0.5434
P ×1 at 0.7503 0.0400 0.9573
P ×1 at 0.0440 0.4588 0.2517
O ×1 at 0.8813 0.5026 0.1780
O ×1 at 0.0024 0.6205 0.3116
O ×1 at 0.7908 0.9960 0.1325
O ×1 at 0.4257 0.7715 0.0505
O ×1 at 0.9440 0.7372 0.5919
O ×1 at 0.5607 0.4202 0.2630
O ×1 at 0.7192 0.0819 0.4633
O ×1 at 0.3141 0.1266 0.0084
O ×1 at 0.9260 0.0573 0.7671
O ×1 at 0.5206 0.6987 0.3693
O ×1 at 0.2409 0.4375 0.0898
O ×1 at 0.6171 0.7998 0.5406
O ×1 at 0.3672 0.2042 0.4791
O ×1 at 0.7580 0.5596 0.9108
O ×1 at 0.4764 0.3191 0.6258
O ×1 at 0.0847 0.9495 0.2285
O ×1 at 0.7006 0.8769 0.9709
O ×1 at 0.2659 0.9198 0.5503
O ×1 at 0.4251 0.5845 0.7390
O ×1 at 0.0443 0.2636 0.4168
O ×1 at 0.5902 0.2392 0.9271
O ×1 at 0.2106 0.0054 0.8628
O ×1 at 0.0009 0.3763 0.6875
O ×1 at 0.1148 0.4932 0.8282
Volume 415.6 Å³ per formula unit, formation energy −2028 kcal/mol